Crystal structures (computed, machine-learned potential, ±1.2 kcal/mol per atom)

### La3Tb
Space group I4/mmm (No. 139), 8 atoms in the conventional cell
Cell: a = 5.223 Å, c = 10.428 Å
La ×4; neighbours 8 La at 3.69 Å, 4 Tb at 3.69 Å
La ×2; neighbours 8 La at 3.69 Å, 4 Tb at 3.69 Å
Tb ×2; neighbours 12 La at 3.69 Å
Volume 142.2 Å³ per formula unit, formation energy 3 kcal/mol
Same arrangement of atoms: SmEr3, TbY3, Pd3Zn, Ce3Eu

### LaTe2
Space group Pma2 (No. 28), 12 atoms in the conventional cell
Cell: a = 9.065 Å, b = 4.520 Å, c = 9.136 Å
La ×2; neighbours 9 Te at 3.25–3.47 Å, 4 La at 4.52–4.54 Å
La ×2; neighbours 9 Te at 3.29–3.38 Å, 4 La at 4.52 Å
Te ×2; neighbours 2 Te at 3.03 Å, 4 La at 3.27–3.47 Å
Te ×2; neighbours 2 Te at 3.03 Å, 4 La at 3.36–3.38 Å
Te ×2; neighbours 5 La at 3.29–3.33 Å
Te ×2; neighbours 5 La at 3.25–3.38 Å
Volume 93.6 Å³ per formula unit, formation energy -111 kcal/mol

### LaTe2
Space group P4bm (No. 100), 24 atoms in the conventional cell
Cell: a = 9.052 Å, c = 9.137 Å
La ×4; neighbours 9 Te at 3.22–3.44 Å, 4 La at 4.53 Å
La ×2; neighbours 9 Te at 3.29–3.36 Å, 4 La at 4.53 Å
La ×2; neighbours 9 Te at 3.29–3.37 Å, 4 La at 4.53 Å
Te ×8; neighbours 3 Te at 2.95–3.21 Å, 4 La at 3.30–3.44 Å
Te ×4; neighbours 5 La at 3.29–3.33 Å
Te ×2; neighbours 5 La at 3.29–3.31 Å
Te ×2; neighbours 5 La at 3.22–3.41 Å
Volume 93.6 Å³ per formula unit, formation energy -111 kcal/mol


LaJ, J = O, S and Se, space group Fm-3m (No. 225) (±0.03 eV per atom)

compound: LaO, LaS, LaSe
a (Å): 5.114, 5.832, 6.042
volume per formula unit (Å³): 33.4, 49.6, 55.1
J–La distance (Å): 2.56, 2.92, 3.02
energy of formation (eV per formula unit): -6.09, -4.77, -4.42


La3R, R = Ce, Nd, Pm, Sm, Eu, Tb, Dy, Ho, Er, Tm, Yb and Lu, space group I4/mmm (No. 139) (±0.05 eV/atom)

compound: La3Ce, La3Nd, La3Pm, La3Sm, La3Eu, La3Tb, La3Dy, La3Ho, La3Er, La3Tm, La3Yb, La3Lu
a (Å): 5.241, 5.249, 5.241, 5.241, 5.350, 5.223, 5.209, 5.199, 5.195, 5.197, 5.276, 5.194
c (Å): 10.483, 10.449, 10.460, 10.454, 10.744, 10.428, 10.425, 10.431, 10.448, 10.415, 10.602, 10.393
volume per formula unit (Å³): 144.0, 143.9, 143.6, 143.6, 153.8, 142.2, 141.4, 141.0, 141.0, 140.6, 147.5, 140.2
energy of formation (eV/atom): 0.017, 0.026, 0.029, 0.029, 0.068, 0.034, 0.032, 0.033, 0.032, 0.032, 0.028, 0.030